## Relaxed crystal structures (computed, ±0.03 eV/atom)

### SmYO3
Space group Pna2_1 (No. 33), 20 atoms in the conventional cell
Cell: a = 5.945 Å, b = 5.819 Å, c = 8.358 Å
Sm ×4 at 0.9625 0.4947 0.5203
Y ×4 at 0.4821 0.5004 0.7876
O ×4 at 0.8700 0.6519 0.2480
O ×4 at 0.5832 0.6340 0.5458
O ×4 at 0.7677 0.7063 0.8867
Volume 72.3 Å³ per formula unit, formation energy -3.825 eV/atom

### ZnRe2O12
Space group P1 (No. 1), 15 atoms in the conventional cell
Cell: a = 5.658 Å, b = 6.433 Å, c = 7.643 Å, α = 109.98 °, β = 108.18 °, γ = 94.29 °
Zn ×1 at 0.9722 0.5033 0.9681
Re ×1 at 0.6094 0.8387 0.2556
Re ×1 at 0.3634 0.1252 0.7324
O ×1 at 0.6856 0.1161 0.2909
O ×1 at 0.4128 0.9156 0.8214
O ×1 at 0.1395 0.3798 0.2291
O ×1 at 0.9639 0.5817 0.6862
O ×1 at 0.6750 0.8188 0.4827
O ×1 at 0.1895 0.0087 0.4825
O ×1 at 0.2837 0.7426 0.1197
O ×1 at 0.6523 0.2873 0.7725
O ×1 at 0.1238 0.1666 0.1741
O ×1 at 0.9608 0.0462 0.0065
O ×1 at 0.7753 0.6722 0.1231
O ×1 at 0.1929 0.2973 0.8551
Volume 243.2 Å³ per formula unit, formation energy -0.893 eV/atom

### Cu3TmMn4O12
Space group Im-3 (No. 204), 40 atoms in the conventional cell
Cell: a = 7.217 Å
Tm ×2 at 0.0000 0.0000 0.0000
Mn ×8 at 0.7500 0.2500 0.7500
Cu ×6 at 0.5000 0.0000 0.0000
O ×24 at 0.1773 0.0000 0.2967
Volume 188.0 Å³ per formula unit, formation energy -1.864 eV/atom